## Polymorphs of BaMg14Hf (calculated, from a machine-learned potential, ±2 kcal/mol)

A) Amm2, 391.5 Å³ per formula unit, relative energy 5.4 kcal/mol; a = 10.507 Å, b = 6.485 Å, c = 11.492 Å
   Ba: 14 Mg at 3.21–4.37 Å, 2 Hf at 3.28 Å
   Hf: 10 Mg at 3.07–3.54 Å, 2 Ba at 3.28 Å
   Mg: 8 to 12 Mg at 3.06–3.46 Å, 0 to 2 Hf at 3.07–3.54 Å, 0 to 2 Ba at 3.21–4.37 Å
B) P-6m2, 393.2 Å³ per formula unit, relative energy 0.0 kcal/mol; a = 6.615 Å, c = 10.374 Å
   Ba: 12 Mg at 3.31–3.38 Å
   Hf: 12 Mg at 3.10–3.31 Å
   Mg: 10 to 12 Mg at 3.08–3.49 Å, 0 to 2 Ba at 3.31–3.38 Å, 0 to 2 Hf at 3.10–3.31 Å

* * *

## Polymorphs of BaMg14HfO16 (±20 kJ/mol)

a) Pm, 379.3 Å³ per formula unit, energy above the lowest 0.0 kJ/mol
   Ba: 5 O at 2.52–2.89 Å
   Hf: 5 O at 2.00–2.70 Å
   Mg: 5 to 6 O at 1.97–2.39 Å
   O: 3 to 6 Mg at 1.97–2.39 Å, 0 to 2 Hf at 2.00–2.70 Å, 0 to 2 Ba at 2.52–2.89 Å

b) Pm, 372.2 Å³ per formula unit, energy above the lowest 184.4 kJ/mol
   Ba: 5 O at 2.48–2.86 Å
   Hf: 6 O at 2.04–2.12 Å
   Mg: 4 to 6 O at 1.93–2.47 Å
   O: 2 to 6 Mg at 1.93–2.47 Å, 0 to 2 Ba at 2.48–2.86 Å, 0 to 2 Hf at 2.04–2.12 Å